Crystal structures (calculated, ±3 kJ/mol per atom)

Pd21Te5
Space group F-43m (No. 216), 104 atoms in the conventional cell
Cell: a = 12.283 Å
Te ×4 at 0.5000 0.5000 0.0000
Te ×16 at 0.8753 0.3753 0.1247
Pd ×16 at 0.6198 0.6198 0.8802
Pd ×16 at 0.1272 0.6272 0.8728
Pd ×24 at 0.7500 0.4985 0.7500
Pd ×24 at 0.0000 0.7489 0.0000
Pd ×4 at 0.2500 0.7500 0.7500
Volume 463.3 Å³ per formula unit, formation energy 28 kJ/mol

---

Li6Cr2O7
Space group P2/c (No. 13), 30 atoms in the conventional cell
Cell: a = 7.786 Å, b = 4.934 Å, c = 8.868 Å, β = 116.00 °
Li ×4 at 0.3371 0.2005 0.6246
Li ×4 at 0.5820 0.8043 0.6359
Li ×4 at 0.0691 0.8115 0.6662
Cr ×4 at 0.7815 0.3147 0.5917
O ×4 at 0.2783 0.8045 0.6110
O ×4 at 0.5913 0.2231 0.6344
O ×4 at 0.8142 0.6682 0.6011
O ×2 at 0.0000 0.1554 0.7500
Volume 153.1 Å³ per formula unit, formation energy -3100 kJ/mol

---

Li2CuP2O7
Space group C2/c (No. 15), 48 atoms in the conventional cell
Cell: a = 15.251 Å, b = 4.836 Å, c = 8.589 Å, β = 114.33 °
Li ×8 at 0.3109 0.3609 0.9485
Cu ×4 at 0.0000 0.0000 0.5000
P ×8 at 0.3988 0.1302 0.6874
O ×8 at 0.1017 0.7698 0.6537
O ×8 at 0.0986 0.8443 0.9408
O ×8 at 0.1789 0.5795 0.3857
O ×4 at 0.5000 0.0345 0.2500
Volume 144.3 Å³ per formula unit, formation energy -2727 kJ/mol